# Polymorphs of La3Ru (computed, ±3 kJ/mol)

1) Immm, 119.9 Å³ per formula unit, energy above the lowest 43.4 kJ/mol; a = 3.849 Å, b = 5.725 Å, c = 10.887 Å
   La (0.500, 0.500, 0.191): 2 Ru at 2.83 Å, 11 La at 3.54–4.15 Å
   La (0.000, 0.500, 0.500): 4 Ru at 3.45 Å, 10 La at 3.54–3.88 Å
   Ru (0.000, 0.500, 0.000): 8 La at 2.83–3.45 Å
2) Pnma, 122.0 Å³ per formula unit, energy above the lowest 0.0 kJ/mol; a = 7.403 Å, b = 10.030 Å, c = 6.570 Å
   La (0.672, 0.568, 0.830): 3 Ru at 2.91–3.54 Å, 11 La at 3.65–4.01 Å
   La (0.548, 0.750, 0.355): 3 Ru at 2.80–4.07 Å, 12 La at 3.73–4.01 Å
   Ru (0.883, 0.750, 0.554): 9 La at 2.80–4.07 Å


# Polymorphs of La3RuO7 (±7 kJ/mol)

a) Cmcm, 156.9 Å³ per formula unit, energy above the lowest 1.8 kJ/mol; a = 11.177 Å, b = 7.393 Å, c = 7.593 Å
   La: 8 to 9 O at 2.31–3.29 Å
   Ru: 6 O at 1.95–1.99 Å
   O: 0 to 2 Ru at 1.95–1.99 Å, 2 to 4 La at 2.31–3.29 Å

b) P2_1/c, 151.4 Å³ per formula unit, energy above the lowest 0.0 kJ/mol; a = 8.799 Å, b = 5.680 Å, c = 12.528 Å, β = 104.7 °
   La: 9 to 11 O at 2.31–3.39 Å
   Ru: 6 O at 1.91–2.04 Å
   O: 0 to 1 Ru at 1.91–2.04 Å, 4 to 5 La at 2.31–3.39 Å


# Polymorphs of La3TaO7

a) Cmmm, 167.3 Å³ per formula unit, energy above the lowest 31.1 kJ/mol; a = 7.661 Å, b = 11.069 Å, c = 3.945 Å
   La (0.000, 0.500, 0.000): 8 O at 2.44–2.73 Å
   La (0.250, 0.250, 0.500): 8 O at 2.33–3.37 Å
   Ta (0.000, 0.000, 0.000): 6 O at 1.97–2.00 Å
   O (0.000, 0.000, 0.500): 2 Ta at 1.97 Å, 4 La at 3.37 Å
   O (0.809, 0.877, 0.000): 1 Ta at 2.00 Å, 3 La at 2.46–2.73 Å
   O (0.000, 0.370, 0.500): 4 La at 2.33–2.44 Å
b) Cmcm, 162.9 Å³ per formula unit, energy above the lowest 0.0 kJ/mol; a = 11.146 Å, b = 7.541 Å, c = 7.751 Å
   La (0.500, 0.000, 0.000): 8 O at 2.43–2.76 Å
   La (0.274, 0.700, 0.750): 7 O at 2.33–2.72 Å
   Ta (0.500, 0.500, 0.000): 6 O at 1.99 Å
   O (0.870, 0.475, 0.750): 4 La at 2.33–2.43 Å
   O (0.624, 0.315, 0.966): 1 Ta at 1.99 Å, 3 La at 2.48–2.76 Å
   O (0.500, 0.435, 0.250): 2 Ta at 2.00 Å, 2 La at 2.72 Å


# Polymorphs of La3Ti2N3O4 (±1.9 kcal/mol)

a) I-4m2, 157.8 Å³ per formula unit, energy above the lowest 0.0 kcal/mol; a = 3.912 Å, c = 20.620 Å
   La (0.500, 0.000, 0.250): 8 N at 2.77–2.83 Å, 4 O at 2.90 Å
   La (0.500, 0.000, 0.432): 7 O at 2.36–2.80 Å, 2 N at 2.59 Å
   Ti (0.500, 0.000, 0.657): 3 N at 1.92–1.96 Å, 3 O at 1.97–2.28 Å
   N (0.500, 0.000, 0.750): 2 Ti at 1.92 Å, 4 La at 2.77 Å
   N (0.000, 0.000, 0.349): 2 Ti at 1.96 Å, 4 La at 2.59–2.83 Å
   O (0.500, 0.000, 0.546): 1 Ti at 2.28 Å, 5 La at 2.36–2.80 Å
   O (0.500, 0.500, 0.354): 2 Ti at 1.97 Å, 4 La at 2.53–2.90 Å
b) Immm, 157.7 Å³ per formula unit, energy above the lowest 1.1 kcal/mol; a = 3.856 Å, b = 3.966 Å, c = 20.624 Å
   La (0.000, 0.500, 0.000): 8 N at 2.77–2.83 Å, 4 O at 2.90 Å
   La (0.500, 0.000, 0.682): 7 O at 2.37–2.80 Å, 2 N at 2.56 Å
   Ti (0.500, 0.000, 0.907): 3 N at 1.92–1.99 Å, 3 O at 1.94–2.27 Å
   N (0.000, 0.500, 0.500): 2 Ti at 1.92 Å, 4 La at 2.77 Å
   N (0.500, 0.500, 0.900): 2 Ti at 1.99 Å, 4 La at 2.56–2.83 Å
   O (0.500, 0.500, 0.603): 2 Ti at 1.94 Å, 4 La at 2.57–2.90 Å
   O (0.500, 0.000, 0.797): 1 Ti at 2.27 Å, 5 La at 2.37–2.80 Å